# Relaxed crystal structures (computed, from a machine-learned potential, ±0.05 eV per atom)

BiC2O5
Space group Pmn2_1 (No. 31), 32 atoms in the conventional cell
Cell: a = 11.075 Å, b = 6.057 Å, c = 5.443 Å
Bi ×2 at 0.5000 0.4592 0.9681; neighbours 8 O at 2.11–2.84 Å
Bi ×2 at 0.5000 0.9699 0.5271; neighbours 8 O at 1.98–2.63 Å
C ×4 at 0.2286 0.8637 0.5951; neighbours 2 O at 1.25 Å, 1 C at 1.55 Å
C ×4 at 0.7771 0.3175 0.9201; neighbours 2 O at 1.23–1.28 Å, 1 C at 1.55 Å
O ×2 at 0.5000 0.2924 0.6066; neighbours 2 Bi at 2.00–2.21 Å
O ×2 at 0.5000 0.7843 0.8268; neighbours 2 Bi at 1.98–2.11 Å
O ×4 at 0.3012 0.0137 0.6490; neighbours 1 C at 1.25 Å, 1 Bi at 2.32 Å
O ×4 at 0.7107 0.4720 0.8607; neighbours 1 C at 1.23 Å, 1 Bi at 2.41 Å
O ×4 at 0.1213 0.8480 0.6651; neighbours 1 C at 1.25 Å, 2 Bi at 2.53–2.63 Å
O ×4 at 0.8856 0.2951 0.8456; neighbours 1 C at 1.28 Å, 2 Bi at 2.27–2.84 Å
Volume 91.3 Å³ per formula unit, formation energy -8.37 eV per formula unit

---

Li2Cu2P4O13
Space group P2_1/m (No. 11), 42 atoms in the conventional cell
Cell: a = 4.640 Å, b = 8.304 Å, c = 11.624 Å, β = 95.83 °
Li ×4 at 0.4955 0.0608 0.6148; neighbours 6 O at 1.90–2.33 Å
Cu ×4 at 0.4814 0.4744 0.8717; neighbours 4 O at 1.89–2.00 Å
P ×2 at 0.9124 0.7500 0.9873; neighbours 4 O at 1.48–1.62 Å
P ×2 at 0.0470 0.2500 0.7087; neighbours 4 O at 1.49–1.67 Å
P ×2 at 0.7853 0.7500 0.7451; neighbours 4 O at 1.49–1.60 Å
P ×2 at 0.1251 0.7500 0.5264; neighbours 4 O at 1.48–1.61 Å
O ×4 at 0.7184 0.5992 0.9932; neighbours 1 P at 1.55 Å, 2 Cu at 1.99 Å
O ×2 at 0.8179 0.2500 0.9333; neighbours 1 P at 1.48 Å
O ×2 at 0.0130 0.7500 0.8579; neighbours 2 P at 1.60–1.62 Å
O ×4 at 0.6184 0.5962 0.7464; neighbours 1 P at 1.49 Å, 1 Cu at 1.93 Å, 1 Li at 2.05 Å
O ×4 at 0.1876 0.4021 0.7585; neighbours 1 P at 1.51 Å, 1 Cu at 1.89 Å, 1 Li at 2.33 Å
O ×2 at 0.7238 0.2500 0.6941; neighbours 1 P at 1.49 Å, 2 Li at 2.06 Å
O ×2 at 0.9633 0.7500 0.6413; neighbours 2 P at 1.53–1.60 Å
O ×2 at 0.1405 0.2500 0.5736; neighbours 2 P at 1.61–1.67 Å, 2 Li at 2.29 Å
O ×4 at 0.7153 0.0966 0.4774; neighbours 1 P at 1.48 Å, 2 Li at 1.90–2.00 Å
Volume 222.8 Å³ per formula unit, formation energy -46.54 eV per formula unit

---

LiEu2Ga7
Space group P-4m2 (No. 115), 10 atoms in the conventional cell
Cell: a = 4.288 Å, c = 10.862 Å
Li ×1 at 0.5000 0.5000 0.0000; neighbours 8 Ga at 2.58–3.03 Å, 4 Eu at 3.49 Å
Eu ×2 at 0.0000 0.5000 0.7461; neighbours 14 Ga at 3.25–3.49 Å, 2 Li at 3.49 Å, 4 Eu at 4.29 Å
Ga ×2 at 0.5000 0.0000 0.8679; neighbours 3 Ga at 2.49–2.58 Å, 2 Li at 2.58 Å, 4 Eu at 3.31 Å
Ga ×2 at 0.0000 0.5000 0.3610; neighbours 5 Ga at 2.49–2.62 Å, 4 Eu at 3.25 Å
Ga ×1 at 0.0000 0.0000 0.5000; neighbours 8 Ga at 2.62–3.03 Å, 4 Eu at 3.43 Å
Ga ×1 at 0.0000 0.0000 0.0000; neighbours 4 Ga at 2.58 Å, 4 Li at 3.03 Å, 4 Eu at 3.49 Å
Ga ×1 at 0.5000 0.5000 0.5000; neighbours 8 Ga at 2.62–3.03 Å, 4 Eu at 3.43 Å
Volume 199.7 Å³ per formula unit, formation energy -5.03 eV per formula unit
Same arrangement of atoms: Eu2AgGa7, Ca2AgGa7

---

YbSmAg2
Space group Fm-3m (No. 225), 16 atoms in the conventional cell
Cell: a = 7.301 Å
Yb ×4 at 0.5000 0.0000 0.5000; neighbours 8 Ag at 3.16 Å, 6 Sm at 3.65 Å
Sm ×4 at 0.0000 0.0000 0.5000; neighbours 8 Ag at 3.16 Å, 6 Yb at 3.65 Å
Ag ×8 at 0.2500 0.7500 0.2500; neighbours 4 Sm at 3.16 Å, 4 Yb at 3.16 Å
Volume 97.3 Å³ per formula unit, formation energy -1.10 eV per formula unit
Same arrangement of atoms: NaNdHg2, LaPmGa2, MgTbAu2, PmEuZn2

---

Dy2Ni10B5
Space group Pbca (No. 61), 136 atoms in the conventional cell
Cell: a = 8.979 Å, b = 9.447 Å, c = 17.523 Å
Dy ×8 at 0.6244 0.8583 0.2782; neighbours 6 B at 2.71–3.36 Å, 14 Ni at 2.78–3.16 Å, 3 Dy at 3.64–4.60 Å
Dy ×8 at 0.7195 0.8865 0.4797; neighbours 3 B at 2.73–2.86 Å, 15 Ni at 2.76–3.31 Å, 4 Dy at 3.64–4.75 Å
Ni ×8 at 0.6206 0.9621 0.7268; neighbours 3 B at 1.92–2.19 Å, 7 Ni at 2.46–2.78 Å, 3 Dy at 2.78–3.16 Å
Ni ×8 at 0.6265 0.1756 0.2370; neighbours 3 B at 2.01–2.08 Å, 7 Ni at 2.57–2.73 Å, 3 Dy at 2.85–3.08 Å
Ni ×8 at 0.5791 0.8865 0.0155; neighbours 3 B at 1.97–2.06 Å, 7 Ni at 2.43–2.96 Å, 3 Dy at 2.87–3.23 Å
Ni ×8 at 0.6620 0.7822 0.6278; neighbours 3 B at 2.06–2.09 Å, 9 Ni at 2.46–2.79 Å, 2 Dy at 2.82–2.97 Å
Ni ×8 at 0.6782 0.9931 0.1313; neighbours 4 B at 2.04–2.14 Å, 8 Ni at 2.43–2.77 Å, 2 Dy at 2.91–3.03 Å
Ni ×8 at 0.7302 0.8929 0.8655; neighbours 3 B at 2.04–2.13 Å, 7 Ni at 2.54–2.96 Å, 4 Dy at 2.92–3.31 Å
Ni ×8 at 0.5905 0.1474 0.8494; neighbours 3 B at 2.03–2.13 Å, 8 Ni at 2.60–2.84 Å, 3 Dy at 2.85–2.95 Å
Ni ×8 at 0.5435 0.0228 0.5961; neighbours 3 B at 2.02–2.05 Å, 6 Ni at 2.39–2.64 Å, 3 Dy at 2.84–2.89 Å
Ni ×8 at 0.5443 0.2176 0.0984; neighbours 4 B at 2.05–2.09 Å, 7 Ni at 2.45–2.75 Å, 3 Dy at 2.96–3.17 Å
Ni ×8 at 0.5801 0.1664 0.4683; neighbours 2 B at 2.02–2.19 Å, 7 Ni at 2.39–2.79 Å, 3 Dy at 2.76–2.93 Å
B ×8 at 0.4771 0.0631 0.1765; neighbours 1 B at 1.72 Å, 6 Ni at 1.92–2.13 Å, 2 Dy at 2.94–3.04 Å
B ×8 at 0.6668 0.1504 0.6669; neighbours 1 B at 1.90 Å, 6 Ni at 2.04–2.11 Å, 2 Dy at 2.71–2.79 Å
B ×8 at 0.5475 0.1407 0.3450; neighbours 7 Ni at 2.03–2.19 Å, 2 Dy at 2.99–3.36 Å
B ×8 at 0.7125 0.1484 0.5609; neighbours 1 B at 1.90 Å, 6 Ni at 2.02–2.08 Å, 2 Dy at 2.73–2.86 Å
B ×8 at 0.5385 0.9822 0.9181; neighbours 1 B at 1.72 Å, 6 Ni at 1.97–2.14 Å, 1 Dy at 2.73 Å
Volume 185.8 Å³ per formula unit, formation energy -7.59 eV per formula unit

---

Li3Cr2P3O12
Space group Ia-3d (No. 230), 160 atoms in the conventional cell
Cell: a = 11.508 Å
Li ×24 at 0.7500 0.6250 0.5000; neighbours 8 O at 2.26–2.39 Å
Cr ×16 at 0.5000 0.5000 0.5000; neighbours 6 O at 1.96 Å
P ×24 at 0.1250 0.0000 0.7500; neighbours 4 O at 1.54 Å
O ×96 at 0.8424 0.4585 0.4510; neighbours 1 P at 1.54 Å, 1 Cr at 1.96 Å, 2 Li at 2.26–2.39 Å
Volume 190.5 Å³ per formula unit, formation energy -51.19 eV per formula unit
Same arrangement of atoms: Li3Cr2As3O12, Gd3Sc2Al3O12, Mg2Lu3Si3O12, Lu3Sc2Al3O12

---

Ti
Space group P-3m1 (No. 164), 6 atoms in the conventional cell
Cell: a = 2.932 Å, c = 21.936 Å
Ti ×2 at 0.3333 0.6667 0.2378; neighbours 9 Ti at 2.78–2.93 Å
Ti ×2 at 0.6667 0.3333 0.3381; neighbours 12 Ti at 2.78–2.94 Å
Ti ×2 at 0.3333 0.6667 0.4477; neighbours 12 Ti at 2.85–2.94 Å
Volume 27.2 Å³ per formula unit, formation energy 0.36 eV per formula unit

---

Ba4Cu6PrHoO14
Space group Pmmm (No. 47), 26 atoms in the conventional cell
Cell: a = 3.821 Å, b = 3.880 Å, c = 23.278 Å
Ba ×2 at 0.0000 0.0000 0.8391; neighbours 10 O at 2.74–2.97 Å
Ba ×2 at 0.0000 0.0000 0.3427; neighbours 10 O at 2.74–2.98 Å
Pr ×1 at 0.0000 0.0000 0.0000; neighbours 8 O at 2.43–2.45 Å
Ho ×1 at 0.0000 0.0000 0.5000; neighbours 8 O at 2.37–2.39 Å
Cu ×2 at 0.5000 0.5000 0.9241; neighbours 5 O at 1.93–2.24 Å
Cu ×2 at 0.5000 0.5000 0.4284; neighbours 5 O at 1.93–2.27 Å
Cu ×2 at 0.5000 0.5000 0.7484; neighbours 4 O at 1.84–1.94 Å
O ×2 at 0.5000 0.5000 0.8279; neighbours 2 Cu at 1.85–2.24 Å, 4 Ba at 2.74 Å
O ×2 at 0.5000 0.5000 0.3308; neighbours 2 Cu at 1.84–2.27 Å, 4 Ba at 2.74 Å
O ×2 at 0.0000 0.5000 0.9359; neighbours 2 Cu at 1.93 Å, 2 Pr at 2.45 Å, 2 Ba at 2.97 Å
O ×2 at 0.0000 0.5000 0.4399; neighbours 2 Cu at 1.93 Å, 2 Ho at 2.39 Å, 2 Ba at 2.98 Å
O ×2 at 0.5000 0.0000 0.9358; neighbours 2 Cu at 1.96 Å, 2 Pr at 2.43 Å, 2 Ba at 2.95 Å
O ×2 at 0.5000 0.0000 0.4397; neighbours 2 Cu at 1.96 Å, 2 Ho at 2.37 Å, 2 Ba at 2.96 Å
O ×2 at 0.5000 0.0000 0.7485; neighbours 2 Cu at 1.94 Å, 4 Ba at 2.85 Å
Volume 345.1 Å³ per formula unit, formation energy -54.41 eV per formula unit